# Mixtures of solids and their lowest-energy products at 0 K (computed, from a machine-learned potential)

HgSe + 2 Na ⟶ Hg + Na2Se   -314 ± 15 kJ/mol
RhI3 + CrI3: no products of lower energy found
OsTe2 + Hf ⟶ Os + HfTe2   -237 ± 15 kJ/mol
NiBr2 + Ca ⟶ Ni + CaBr2   -466 ± 8 kJ/mol

HgSe + CeSe2: no products of lower energy found

Zr3N4 + AlN: no products of lower energy found

3 HgSe + 2 Dy = 3 Hg + Dy2Se3   -888 ± 30 kJ/mol
3 FeSe + 2 La = 3 Fe + La2Se3   -941 ± 30 kJ/mol
SrSe + Ho2Se3: no products of lower energy found
P2O5 + Pm2O3: no products of lower energy found
12 PaCl5 + 20 Pm = 7 Pa + 5 PaCl4 + 20 PmCl2   -5156 ± 80 kJ/mol
AlI3 + GaI3: no products of lower energy found
3 TiF4 + 4 Nd = 3 Ti + 4 NdF3   -1780 ± 40 kJ/mol
HoBr3 + GaBr3: no products of lower energy found

HgSe + Be = Hg + BeSe   -150 ± 11 kJ/mol
NdI3 + Tl: no products of lower energy found
2 HgO + Tc = 2 Hg + TcO2   -269 ± 10 kJ/mol
Pm2O3 + Mo: no products of lower energy found
VCl5 + ThCl4: no products of lower energy found
EuCl3 + Pd: no products of lower energy found
ZnSe + As2Se3: no products of lower energy found
CuF2 + Zn = Cu + ZnF2   -232 ± 8 kJ/mol
HfS2 + Tb2S3 = Tb2HfS5   -23 ± 18 kJ/mol
TiS2 + MoS2: no products of lower energy found